Relaxed crystal structures (calculated, ±0.05 eV per atom)

### Na2MgMn2O4
Space group C2/m (No. 12), 18 atoms in the conventional cell
Cell: a = 12.844 Å, b = 3.162 Å, c = 5.372 Å, β = 90.23 °
Na ×4; neighbours 5 O at 2.32–2.47 Å
Mg ×2; neighbours 6 O at 2.12–2.39 Å
Mn ×4; neighbours 4 O at 2.00–2.11 Å, 1 Mn at 2.66 Å
O ×4; neighbours 2 Mn at 2.05–2.11 Å, 2 Mg at 2.12 Å, 2 Na at 2.47 Å
O ×4; neighbours 2 Mn at 2.00 Å, 3 Na at 2.32–2.41 Å, 1 Mg at 2.39 Å
Volume 109.1 Å³ per formula unit, formation energy -18.14 eV per formula unit

---

### Nd3Sc
Space group P6_3/mmc (No. 194), 8 atoms in the conventional cell
Cell: a = 7.135 Å, c = 5.668 Å
Nd ×6; neighbours 4 Sc at 3.47–3.57 Å, 12 Nd at 3.48–4.96 Å
Sc ×2; neighbours 12 Nd at 3.47–3.57 Å
Volume 124.9 Å³ per formula unit, formation energy 0.17 eV per formula unit

---

Relaxed crystal structures (±1.2 kcal/mol per atom)

SrEuCrBiO6
Space group F-43m (No. 216), 40 atoms in the conventional cell
Cell: a = 8.014 Å
Sr ×4 at 0.7500 0.2500 0.2500
Eu ×4 at 0.2500 0.7500 0.7500
Cr ×4 at 0.0000 0.0000 0.0000
Bi ×4 at 0.5000 0.0000 0.0000
O ×24 at 0.7544 0.0000 0.0000
Volume 128.7 Å³ per formula unit, formation energy -520 kcal/mol

BaMnO3
Space group P6_3/mmc (No. 194), 40 atoms in the conventional cell
Cell: a = 5.647 Å, c = 18.686 Å
Ba ×4 at 0.6667 0.3333 0.6284
Ba ×2 at 0.0000 0.0000 0.7500
Ba ×2 at 0.0000 0.0000 0.5000
Mn ×4 at 0.6667 0.3333 0.3150
Mn ×4 at 0.3333 0.6667 0.5532
O ×6 at 0.4838 0.5162 0.7500
O ×6 at 0.5000 0.0000 0.0000
O ×12 at 0.1851 0.8149 0.6207
Volume 64.5 Å³ per formula unit, formation energy -295 kcal/mol

Li2CoTiO4
Space group P2/m (No. 10), 8 atoms in the conventional cell
Cell: a = 5.085 Å, b = 2.935 Å, c = 5.108 Å, β = 109.62 °
Li ×1 at 0.5000 0.0000 0.5000
Li ×1 at 0.5000 0.5000 0.0000
Ti ×1 at 0.0000 0.0000 0.0000
Co ×1 at 0.0000 0.5000 0.5000
O ×2 at 0.2276 0.0000 0.7619
O ×2 at 0.2326 0.5000 0.2234
Volume 71.8 Å³ per formula unit, formation energy -451 kcal/mol

MoFe2Al
Space group Fm-3m (No. 225), 16 atoms in the conventional cell
Cell: a = 5.854 Å
Al ×4 at 0.5000 0.0000 0.0000
Fe ×8 at 0.2500 0.7500 0.2500
Mo ×4 at 0.5000 0.5000 0.0000
Volume 50.1 Å³ per formula unit, formation energy -11 kcal/mol

NaIn2Sn
Space group I4/mmm (No. 139), 8 atoms in the conventional cell
Cell: a = 4.612 Å, c = 9.392 Å
Na ×2 at 0.5000 0.5000 0.5000
In ×4 at 0.0000 0.5000 0.7500
Sn ×2 at 0.0000 0.0000 0.5000
Volume 99.9 Å³ per formula unit, formation energy -9 kcal/mol

Ce2ZrO6
Space group C2 (No. 5), 36 atoms in the conventional cell
Cell: a = 11.836 Å, b = 5.280 Å, c = 7.484 Å, β = 108.57 °
Ce ×2 at 0.5000 0.3331 0.5000
Ce ×2 at 0.0000 0.8358 0.0000
Ce ×4 at 0.1671 0.3322 0.3306
Zr ×4 at 0.1691 0.3334 0.8373
O ×4 at 0.1641 0.5718 0.5961
O ×4 at 0.3239 0.0831 0.9260
O ×4 at 0.4915 0.5951 0.2483
O ×4 at 0.4992 0.0821 0.7565
O ×4 at 0.1674 0.0816 0.0835
O ×4 at 0.3295 0.5865 0.4136
Volume 110.8 Å³ per formula unit, formation energy -780 kcal/mol

Ca2AlSnO5
Space group P1 (No. 1), 18 atoms in the conventional cell
Cell: a = 5.376 Å, b = 5.615 Å, c = 8.426 Å, α = 73.20 °, β = 74.78 °, γ = 89.93 °
Ca ×1 at 0.8291 0.3125 0.2804
Ca ×1 at 0.5535 0.1144 0.7430
Ca ×1 at 0.1348 0.6718 0.7238
Ca ×1 at 0.3556 0.8884 0.2529
Al ×1 at 0.7273 0.6632 0.5306
Al ×1 at 0.2306 0.3173 0.4756
Sn ×1 at 0.4810 0.5155 0.0092
Sn ×1 at 0.9561 0.0184 0.9493
O ×1 at 0.4315 0.5459 0.5079
O ×1 at 0.9054 0.3868 0.5480
O ×1 at 0.2574 0.3838 0.2571
O ×1 at 0.6839 0.6877 0.7440
O ×1 at 0.9202 0.9035 0.3712
O ×1 at 0.3669 0.0400 0.5441
O ×1 at 0.6757 0.2017 0.0789
O ×1 at 0.7220 0.6852 0.1043
O ×1 at 0.2861 0.8315 0.9874
O ×1 at 0.2452 0.3368 0.9188
Volume 117.1 Å³ per formula unit, formation energy -591 kcal/mol

AgCuS
Space group Cmcm (No. 63), 12 atoms in the conventional cell
Cell: a = 4.033 Å, b = 6.667 Å, c = 7.998 Å
Cu ×4 at 0.5000 0.0565 0.7500
Ag ×4 at 0.5000 0.5000 0.0000
S ×4 at 0.5000 0.2916 0.2500
Volume 53.8 Å³ per formula unit, formation energy -14 kcal/mol